Polymorphs of ErFe6Ge6 (computed, ±8 kJ/mol)

1) P6/mmm, 181.7 Å³ per formula unit, energy above the lowest 1.4 kJ/mol
   Er: 8 Ge at 2.80–2.94 Å, 12 Fe at 3.25 Å
   Fe: 6 Ge at 2.50–2.66 Å, 4 Fe at 2.54 Å, 2 Er at 3.25 Å
   Ge: 6 Fe at 2.50–2.66 Å, 0 to 3 Er at 2.80–2.94 Å, 0 to 1 Ge at 2.49 Å
2) Immm, 181.6 Å³ per formula unit, energy above the lowest 0.0 kJ/mol
   Er: 8 Ge at 2.80–2.96 Å, 12 Fe at 3.22–3.28 Å
   Fe: 6 Ge at 2.47–2.67 Å, 4 Fe at 2.54 Å, 2 Er at 3.22–3.28 Å
   Ge: 6 Fe at 2.47–2.67 Å, 0 to 3 Er at 2.80–2.96 Å, 0 to 1 Ge at 2.49 Å